Crystal structure (computed, from a machine-learned potential, ±3 kJ/mol per atom)

### Li3CoCPO7
Space group P1 (No. 1), 52 atoms in the conventional cell
Cell: a = 4.907 Å, b = 8.337 Å, c = 12.735 Å, α = 93.33 °, β = 92.07 °, γ = 94.59 °
Li ×1 at 0.2174 0.1063 0.1220
Li ×1 at 0.2283 0.0976 0.6436
Li ×1 at 0.7295 0.2601 0.5141
Li ×1 at 0.6609 0.2524 0.2544
Li ×1 at 0.7707 0.2924 0.7267
Li ×1 at 0.2157 0.3640 0.8698
Li ×1 at 0.2666 0.7413 0.9865
Li ×1 at 0.3571 0.7399 0.2520
Li ×1 at 0.2732 0.7264 0.4920
Li ×1 at 0.2277 0.7107 0.7752
Li ×1 at 0.8015 0.8928 0.3771
Li ×1 at 0.7420 0.8946 0.8596
Co ×1 at 0.7470 0.2585 0.9874
Co ×1 at 0.2072 0.3345 0.3762
Co ×1 at 0.8103 0.6633 0.1239
Co ×1 at 0.7932 0.6617 0.6218
P ×1 at 0.2931 0.4149 0.1262
P ×1 at 0.2691 0.4113 0.6258
P ×1 at 0.7231 0.5833 0.3726
P ×1 at 0.7207 0.5860 0.8762
C ×1 at 0.3203 0.0389 0.3774
C ×1 at 0.2575 0.0465 0.8870
C ×1 at 0.6974 0.9586 0.6237
C ×1 at 0.6990 0.9591 0.1175
O ×1 at 0.0019 0.0648 0.8922
O ×1 at 0.0706 0.0698 0.3672
O ×1 at 0.6280 0.1052 0.1130
O ×1 at 0.6247 0.1034 0.6281
O ×1 at 0.5051 0.1597 0.3879
O ×1 at 0.4313 0.1704 0.8917
O ×1 at 0.1304 0.3150 0.5287
O ×1 at 0.1284 0.3143 0.0386
O ×1 at 0.2871 0.3076 0.2211
O ×1 at 0.1890 0.3088 0.7174
O ×1 at 0.8373 0.4217 0.3482
O ×1 at 0.8144 0.4150 0.8644
O ×1 at 0.5844 0.4284 0.6160
O ×1 at 0.5935 0.4378 0.0927
O ×1 at 0.4196 0.5579 0.3976
O ×1 at 0.4100 0.5803 0.8850
O ×1 at 0.1857 0.5783 0.1510
O ×1 at 0.1737 0.5813 0.6389
O ×1 at 0.8766 0.6854 0.4641
O ×1 at 0.7457 0.6924 0.2785
O ×1 at 0.8042 0.6871 0.7826
O ×1 at 0.8687 0.6841 0.9705
O ×1 at 0.5124 0.8408 0.1113
O ×1 at 0.5166 0.8382 0.6077
O ×1 at 0.3926 0.8949 0.3756
O ×1 at 0.3447 0.9045 0.8746
O ×1 at 0.9475 0.9299 0.1304
O ×1 at 0.9473 0.9280 0.6367
Volume 129.5 Å³ per formula unit, formation energy -2750 kJ/mol


Crystal structures (±0.03 eV/atom)

### Li3CoCPO7
Space group P1 (No. 1), 52 atoms in the conventional cell
Cell: a = 6.367 Å, b = 8.360 Å, c = 9.752 Å, α = 94.28 °, β = 91.53 °, γ = 93.33 °
Li ×1 at 0.7435 0.9002 0.3846; neighbours 4 O at 1.88–2.30 Å
Li ×1 at 0.7386 0.9002 0.8893; neighbours 4 O at 1.89–2.43 Å
Li ×1 at 0.5465 0.7124 0.1245; neighbours 5 O at 1.98–2.33 Å
Li ×1 at 0.9678 0.7298 0.6406; neighbours 4 O at 2.02–2.22 Å
Li ×1 at 0.4975 0.7350 0.6885; neighbours 5 O at 1.95–2.27 Å
Li ×1 at 0.2513 0.6329 0.8846; neighbours 5 O at 1.96–2.12 Å
Li ×1 at 0.4415 0.2935 0.3753; neighbours 4 O at 1.98–2.08 Å
Li ×1 at 0.0078 0.2665 0.3665; neighbours 5 O at 1.94–2.37 Å
Li ×1 at 0.4452 0.2875 0.8822; neighbours 4 O at 1.94–2.22 Å
Li ×1 at 0.0169 0.2632 0.8638; neighbours 5 O at 1.99–2.44 Å
Li ×1 at 0.2480 0.1163 0.1097; neighbours 4 O at 1.87–2.15 Å
Li ×1 at 0.3013 0.0850 0.6278; neighbours 3 O at 1.87–1.98 Å
Co ×1 at 0.0296 0.7489 0.1079; neighbours 6 O at 1.97–2.23 Å
Co ×1 at 0.2579 0.6679 0.4054; neighbours 6 O at 2.01–2.27 Å
Co ×1 at 0.7515 0.3370 0.1035; neighbours 6 O at 2.01–2.27 Å
Co ×1 at 0.7457 0.3354 0.5975; neighbours 6 O at 2.01–2.29 Å
P ×1 at 0.7585 0.5905 0.3525; neighbours 4 O at 1.52–1.56 Å
P ×1 at 0.7429 0.5806 0.8588; neighbours 4 O at 1.52–1.54 Å
P ×1 at 0.2464 0.4204 0.1417; neighbours 4 O at 1.53–1.54 Å
P ×1 at 0.2511 0.4091 0.6335; neighbours 4 O at 1.53–1.55 Å
C ×1 at 0.2458 0.9639 0.3515; neighbours 3 O at 1.27–1.30 Å
C ×1 at 0.2304 0.9543 0.8625; neighbours 3 O at 1.27–1.30 Å
C ×1 at 0.7626 0.0404 0.1454; neighbours 3 O at 1.27–1.30 Å
C ×1 at 0.7613 0.0401 0.6516; neighbours 3 O at 1.28 Å
O ×1 at 0.2719 0.9333 0.4762; neighbours 1 C at 1.27 Å, 1 Li at 1.87 Å, 1 Co at 2.27 Å
O ×1 at 0.7795 0.8925 0.1745; neighbours 1 C at 1.30 Å, 2 Li at 2.06 Å, 1 Co at 2.14 Å
O ×1 at 0.1996 0.9314 0.9898; neighbours 1 C at 1.29 Å, 1 Li at 1.87 Å, 1 Co at 2.23 Å
O ×1 at 0.2253 0.8394 0.2625; neighbours 1 C at 1.30 Å, 2 Co at 2.00–2.09 Å
O ×1 at 0.7528 0.8962 0.6912; neighbours 1 C at 1.29 Å, 3 Li at 1.93–2.05 Å
O ×1 at 0.2375 0.8385 0.7704; neighbours 1 C at 1.27 Å, 3 Li at 2.06–2.22 Å
O ×1 at 0.9380 0.6876 0.4346; neighbours 1 P at 1.53 Å, 2 Li at 2.02–2.30 Å, 1 Co at 2.08 Å
O ×1 at 0.5676 0.6950 0.3618; neighbours 1 P at 1.54 Å, 2 Li at 1.99–2.33 Å, 1 Co at 2.03 Å
O ×1 at 0.9458 0.6691 0.9178; neighbours 1 P at 1.53 Å, 1 Co at 1.97 Å, 2 Li at 2.02–2.43 Å
O ×1 at 0.5661 0.6925 0.8963; neighbours 1 P at 1.54 Å, 4 Li at 2.01–2.23 Å
O ×1 at 0.2751 0.5863 0.0871; neighbours 1 P at 1.53 Å, 2 Li at 1.98–2.05 Å, 1 Co at 2.13 Å
O ×1 at 0.8133 0.5725 0.1969; neighbours 1 P at 1.56 Å, 2 Co at 2.12–2.20 Å, 1 Li at 2.25 Å
O ×1 at 0.2955 0.5802 0.5902; neighbours 1 P at 1.53 Å, 1 Li at 1.95 Å, 1 Co at 2.01 Å
O ×1 at 0.7569 0.5611 0.7011; neighbours 1 P at 1.54 Å, 2 Li at 2.02–2.27 Å, 1 Co at 2.07 Å
O ×1 at 0.2200 0.4363 0.2985; neighbours 1 P at 1.54 Å, 2 Li at 2.06 Å, 1 Co at 2.13 Å
O ×1 at 0.7126 0.4232 0.4006; neighbours 1 P at 1.52 Å, 2 Li at 1.98–2.37 Å, 1 Co at 2.12 Å
O ×1 at 0.2344 0.4169 0.7900; neighbours 1 P at 1.53 Å, 3 Li at 1.96–2.02 Å
O ×1 at 0.7080 0.4151 0.9132; neighbours 1 P at 1.52 Å, 2 Li at 1.94–2.44 Å, 1 Co at 2.03 Å
O ×1 at 0.0623 0.3161 0.0702; neighbours 1 P at 1.54 Å, 1 Co at 2.03 Å, 2 Li at 2.04–2.15 Å
O ×1 at 0.4350 0.3173 0.1096; neighbours 1 P at 1.54 Å, 2 Li at 2.00–2.22 Å, 1 Co at 2.01 Å
O ×1 at 0.4279 0.2979 0.5885; neighbours 1 P at 1.55 Å, 2 Li at 1.98–2.08 Å, 1 Co at 2.03 Å
O ×1 at 0.0535 0.3275 0.5609; neighbours 1 P at 1.53 Å, 1 Li at 1.94 Å, 1 Co at 2.01 Å
O ×1 at 0.7843 0.1535 0.2413; neighbours 1 C at 1.28 Å, 1 Li at 2.00 Å, 1 Co at 2.13 Å
O ×1 at 0.2440 0.1051 0.3108; neighbours 1 C at 1.27 Å, 3 Li at 1.97–2.13 Å
O ×1 at 0.7842 0.1614 0.7410; neighbours 1 C at 1.29 Å, 1 Li at 1.99 Å, 1 Co at 2.11 Å
O ×1 at 0.7217 0.0750 0.0231; neighbours 1 C at 1.27 Å, 1 Li at 1.89 Å, 1 Co at 2.27 Å
O ×1 at 0.2560 0.1004 0.8274; neighbours 1 C at 1.30 Å, 3 Li at 1.95–2.12 Å
O ×1 at 0.7412 0.0676 0.5251; neighbours 1 C at 1.28 Å, 1 Li at 1.88 Å, 1 Co at 2.29 Å
Volume 129.1 Å³ per formula unit, formation energy -2.191 eV/atom

---

### Li6Co2C4SO16
Space group Fd-3 (No. 203), 232 atoms in the conventional cell, origin choice 2
Cell: a = 13.019 Å
Li ×48 at 0.8750 0.8750 0.6584; neighbours 6 O at 2.06–2.31 Å
Co ×16 at 0.5000 0.5000 0.5000; neighbours 6 O at 2.09 Å
C ×32 at 0.9748 0.7752 0.4748; neighbours 3 O at 1.28 Å
S ×8 at 0.1250 0.6250 0.6250; neighbours 4 O at 1.48 Å
O ×32 at 0.1905 0.5595 0.6905; neighbours 1 S at 1.48 Å, 3 Li at 2.31 Å
O ×96 at 0.9790 0.8465 0.5426; neighbours 1 C at 1.28 Å, 2 Li at 2.06–2.18 Å, 1 Co at 2.09 Å
Volume 275.8 Å³ per formula unit, formation energy -1.875 eV/atom
Same arrangement of atoms: Li6V2C4SO16, Li6Ni2C4SO16, Na6V2C4SO16, Na6Fe2C4SO16

---

### Li4Co2C4SO16
Space group Cc (No. 9), 108 atoms in the conventional cell
Cell: a = 12.731 Å, b = 12.928 Å, c = 9.112 Å, β = 134.26 °
Li ×4 at 0.8095 0.6746 0.6775; neighbours 4 O at 1.96–2.10 Å
Li ×4 at 0.8106 0.8991 0.7862; neighbours 6 O at 1.99–2.44 Å
Li ×4 at 0.0542 0.9145 0.4592; neighbours 4 O at 1.89–2.10 Å
Li ×4 at 0.7033 0.1858 0.8437; neighbours 4 O at 1.94–2.08 Å
Co ×4 at 0.5124 0.9997 0.5133; neighbours 6 O at 1.87–1.92 Å
Co ×4 at 0.7654 0.7511 0.0168; neighbours 6 O at 1.89–1.93 Å
C ×4 at 0.8326 0.5367 0.0866; neighbours 3 O at 1.26–1.29 Å
C ×4 at 0.0200 0.7158 0.0914; neighbours 3 O at 1.26–1.30 Å
C ×4 at 0.0100 0.7122 0.4404; neighbours 3 O at 1.27–1.29 Å
C ×4 at 0.6948 0.0328 0.4420; neighbours 3 O at 1.28 Å
S ×4 at 0.5004 0.6287 0.2484; neighbours 4 O at 1.45–1.49 Å
O ×4 at 0.5753 0.8589 0.5710; neighbours 1 C at 1.28 Å, 1 Co at 1.91 Å, 1 Li at 2.21 Å
O ×4 at 0.8460 0.5321 0.9619; neighbours 1 C at 1.26 Å, 1 Co at 1.87 Å
O ×4 at 0.8792 0.7299 0.9512; neighbours 1 C at 1.30 Å, 1 Co at 1.93 Å, 2 Li at 2.10–2.44 Å
O ×4 at 0.7689 0.8929 0.9594; neighbours 1 C at 1.28 Å, 1 Co at 1.92 Å, 1 Li at 1.99 Å
O ×4 at 0.4938 0.5790 0.0997; neighbours 1 S at 1.45 Å, 1 Li at 1.90 Å
O ×4 at 0.3658 0.6924 0.1394; neighbours 1 S at 1.49 Å, 3 Li at 1.94–2.23 Å
O ×4 at 0.1003 0.7790 0.2387; neighbours 1 C at 1.26 Å, 1 Co at 1.89 Å
O ×4 at 0.8913 0.4681 0.2285; neighbours 1 C at 1.29 Å, 1 Co at 1.92 Å, 1 Li at 2.01 Å
O ×4 at 0.9319 0.7798 0.2982; neighbours 1 C at 1.28 Å, 1 Co at 1.90 Å, 1 Li at 2.10 Å
O ×4 at 0.6328 0.9665 0.2967; neighbours 1 C at 1.29 Å, 1 Co at 1.92 Å, 1 Li at 2.08 Å
O ×4 at 0.5001 0.5530 0.3686; neighbours 1 S at 1.47 Å, 2 Li at 1.89–2.06 Å
O ×4 at 0.6305 0.6955 0.3879; neighbours 1 S at 1.47 Å, 2 Li at 1.96–1.97 Å
O ×4 at 0.7548 0.3903 0.5669; neighbours 1 C at 1.29 Å, 1 Co at 1.91 Å, 1 Li at 2.02 Å
O ×4 at 0.1510 0.7231 0.5783; neighbours 1 C at 1.29 Å, 1 Co at 1.92 Å, 1 Li at 2.07 Å
O ×4 at 0.6876 0.0223 0.5742; neighbours 1 C at 1.28 Å, 1 Co at 1.91 Å, 1 Li at 2.12 Å
O ×4 at 0.4518 0.8605 0.9568; neighbours 1 C at 1.27 Å, 1 Co at 1.89 Å
Volume 268.5 Å³ per formula unit, formation energy -1.683 eV/atom